Crystal structures (calculated, ±0.03 eV/atom)

### SnS
Space group Fm-3m (No. 225), 8 atoms in the conventional cell
Cell: a = 5.761 Å
Sn ×4 at 0.0000 0.5000 0.5000
S ×4 at 0.5000 0.0000 0.0000
Volume 47.8 Å³ per formula unit, formation energy -0.443 eV/atom

---

### MnCu2Te2
Space group F-43m (No. 216), 80 atoms in the conventional cell
Cell: a = 12.026 Å
Mn ×16 at 0.1253 0.1253 0.1253
Cu ×24 at 0.7500 0.2500 0.0070
Cu ×4 at 0.5000 0.5000 0.5000
Cu ×4 at 0.7500 0.2500 0.2500
Te ×16 at 0.3763 0.3763 0.3763
Te ×16 at 0.8802 0.3802 0.3802
Volume 108.7 Å³ per formula unit, formation energy -0.321 eV/atom